## Polymorphs of LiBaMg14 (calculated, ±2 kcal/mol)

1) Amm2, 397.1 Å³ per formula unit, relative energy 0.0 kcal/mol; a = 10.601 Å, b = 6.348 Å, c = 11.802 Å
   Ba: 2 Li at 3.20 Å, 14 Mg at 3.30–4.33 Å
   Li: 8 Mg at 3.05–3.34 Å, 2 Ba at 3.20 Å
   Mg: 8 to 12 Mg at 3.07–3.49 Å, 0 to 1 Li at 3.05–3.34 Å, 0 to 2 Ba at 3.30–4.33 Å
2) P-6m2, 399.4 Å³ per formula unit, relative energy 1.1 kcal/mol; a = 6.627 Å, c = 10.500 Å
   Ba: 12 Mg at 3.32–3.40 Å
   Li: 12 Mg at 3.14–3.31 Å
   Mg: 10 to 12 Mg at 3.12–3.48 Å, 0 to 2 Li at 3.14–3.31 Å, 0 to 2 Ba at 3.32–3.40 Å


## Polymorphs of LiBaNi3V2H2O10 (±3 kcal/mol)

a) Cm, 216.1 Å³ per formula unit, energy above the lowest 4.0 kcal/mol; a = 10.612 Å, b = 5.822 Å, c = 7.673 Å, β = 114.3 °
   Ba: 9 O at 2.73–3.15 Å
   Li: 4 O at 1.84–1.97 Å
   V: 4 O at 1.67–1.82 Å
   Ni: 5 to 6 O at 1.93–2.22 Å
   H: 1 O at 0.98 Å
   O: 0 to 1 V at 1.67–1.82 Å, 0 to 3 Ni at 1.93–2.22 Å, 0 to 2 Ba at 2.73–3.15 Å, 0 to 1 Li at 1.84–1.97 Å, 0 to 1 H at 0.98 Å
b) P1, 210.0 Å³ per formula unit, energy above the lowest 0.0 kcal/mol; a = 5.877 Å, b = 5.905 Å, c = 7.595 Å, α = 89.5 °, β = 69.2 °, γ = 60.5 °
   Ba: 10 O at 2.65–3.56 Å
   Li: 4 O at 1.90–2.02 Å
   V: 4 O at 1.70–1.83 Å
   Ni: 6 O at 1.95–2.20 Å
   H: 1 O at 0.97 Å
   O: 0 to 1 V at 1.70–1.83 Å, 0 to 3 Ni at 1.95–2.20 Å, 0 to 2 Ba at 2.65–3.56 Å, 0 to 1 Li at 1.90–2.02 Å, 0 to 1 H at 0.97 Å
c) P1, 216.0 Å³ per formula unit, energy above the lowest 4.0 kcal/mol; a = 5.827 Å, b = 6.045 Å, c = 7.672 Å, α = 111.1 °, β = 90.1 °, γ = 118.8 °
   Ba: 9 O at 2.72–3.32 Å
   Li: 4 O at 1.84–1.99 Å
   V: 4 O at 1.67–1.82 Å
   Ni: 5 to 6 O at 1.93–2.26 Å
   H: 1 O at 0.98 Å
   O: 0 to 1 V at 1.67–1.82 Å, 0 to 1 Li at 1.84–1.99 Å, 0 to 3 Ni at 1.93–2.26 Å, 0 to 2 Ba at 2.72–3.32 Å, 0 to 1 H at 0.98 Å
d) Cm, 205.5 Å³ per formula unit, energy above the lowest 5.4 kcal/mol; a = 10.064 Å, b = 5.874 Å, c = 7.194 Å, β = 104.9 °
   Ba: 9 O at 2.68–3.03 Å
   Li: 4 O at 1.83–2.15 Å
   V: 4 to 5 O at 1.69–2.65 Å
   Ni: 6 O at 1.95–2.22 Å
   H: 1 O at 0.97 Å
   O: 0 to 2 V at 1.69–2.65 Å, 0 to 3 Ni at 1.95–2.22 Å, 0 to 1 Li at 1.83–2.15 Å, 0 to 2 Ba at 2.68–3.03 Å, 0 to 1 H at 0.97 Å